## Crystal structures (computed, from a machine-learned potential, ±0.05 eV per atom)

Sr2Cu2Y4Fe2O13
Space group C2/c (No. 15), 92 atoms in the conventional cell
Cell: a = 20.869 Å, b = 10.680 Å, c = 5.390 Å, β = 104.72 °
Sr ×8 at 0.7550 0.8855 0.3006; neighbours 10 O at 2.65–2.96 Å
Y ×8 at 0.9332 0.8908 0.4772; neighbours 7 O at 2.25–2.44 Å
Y ×8 at 0.9350 0.3862 0.3958; neighbours 7 O at 2.24–2.44 Å
Fe ×8 at 0.8445 0.6333 0.3122; neighbours 5 O at 1.83–2.03 Å
Cu ×8 at 0.8527 0.1339 0.3878; neighbours 5 O at 1.96–2.16 Å
O ×8 at 0.1396 0.5004 0.4343; neighbours 2 Fe at 1.95–2.03 Å, 2 Y at 2.34–2.38 Å, 2 Sr at 2.95 Å
O ×8 at 0.1444 0.2497 0.3917; neighbours 1 Cu at 1.96 Å, 1 Fe at 1.99 Å, 2 Y at 2.44 Å, 2 Sr at 2.73–2.87 Å
O ×8 at 0.1045 0.7460 0.3444; neighbours 1 Fe at 1.94 Å, 1 Cu at 1.97 Å, 2 Y at 2.29–2.31 Å
O ×8 at 0.1439 0.9942 0.3494; neighbours 2 Cu at 1.96–1.98 Å, 2 Y at 2.34–2.39 Å, 2 Sr at 2.71–2.76 Å
O ×4 at 0.0000 0.9716 0.2500; neighbours 4 Y at 2.25–2.29 Å
O ×4 at 0.0000 0.5265 0.2500; neighbours 4 Y at 2.24–2.29 Å
O ×4 at 0.0000 0.2485 0.2500; neighbours 4 Y at 2.27–2.30 Å
O ×8 at 0.2458 0.6402 0.3028; neighbours 1 Fe at 1.83 Å, 1 Cu at 2.16 Å, 4 Sr at 2.65–2.78 Å
Volume 290.5 Å³ per formula unit, formation energy -65.10 eV per formula unit

Li4AlCr3O8
Space group R-3m (No. 166), 48 atoms in the conventional cell
Cell: a = 5.739 Å, c = 14.240 Å
Li ×3 at 0.3333 0.6667 0.1667; neighbours 6 O at 2.16 Å
Li ×9 at 0.8333 0.1667 0.1667; neighbours 6 O at 2.10 Å
Al ×3 at 0.6667 0.3333 0.3333; neighbours 6 O at 1.92 Å
Cr ×9 at 0.1667 0.3333 0.3333; neighbours 6 O at 1.98 Å
O ×6 at 0.3333 0.6667 0.4094; neighbours 3 Cr at 1.98 Å, 3 Li at 2.10 Å
O ×18 at 0.9899 0.4950 0.2594; neighbours 1 Al at 1.92 Å, 2 Cr at 1.98 Å, 3 Li at 2.10–2.16 Å
Volume 135.4 Å³ per formula unit, formation energy -41.31 eV per formula unit
Same arrangement of atoms: Li4CuCr3O8, Li4Ni3WO8, Li4CoV3O8, Li4Cr3TiO8

AlH9C3PCl3
Space group P2_1/m (No. 11), 34 atoms in the conventional cell
Cell: a = 6.347 Å, b = 10.174 Å, c = 7.624 Å, β = 113.85 °
Al ×2 at 0.0926 0.7500 0.5795; neighbours 3 Cl at 2.13 Å
P ×2 at 0.0637 0.7500 0.2574; neighbours 3 C at 1.80 Å
H ×4 at 0.1211 0.9810 0.2299; neighbours 1 C at 1.09 Å
H ×4 at 0.3833 0.8927 0.3076; neighbours 1 C at 1.09 Å
H ×4 at 0.1895 0.8874 0.0615; neighbours 1 C at 1.09 Å
H ×2 at 0.7674 0.7500 0.9372; neighbours 1 C at 1.09 Å
H ×4 at 0.6819 0.6627 0.0994; neighbours 1 C at 1.09 Å
C ×4 at 0.2025 0.8917 0.2085; neighbours 3 H at 1.09 Å, 1 P at 1.80 Å
C ×2 at 0.7701 0.7500 0.0811; neighbours 3 H at 1.09 Å, 1 P at 1.80 Å
Cl ×4 at 0.2766 0.9226 0.7142; neighbours 1 Al at 2.13 Å
Cl ×2 at 0.7561 0.7500 0.5765; neighbours 1 Al at 2.13 Å
Volume 225.1 Å³ per formula unit, formation energy -10.65 eV per formula unit

PrBO3
Space group Pnma (No. 62), 20 atoms in the conventional cell
Cell: a = 5.708 Å, b = 5.029 Å, c = 8.103 Å
Pr ×4 at 0.7429 0.2500 0.5844; neighbours 9 O at 2.39–2.67 Å
B ×4 at 0.5836 0.2500 0.2388; neighbours 3 O at 1.37 Å
O ×8 at 0.5891 0.4848 0.3245; neighbours 1 B at 1.37 Å, 3 Pr at 2.43–2.57 Å
O ×4 at 0.5986 0.2500 0.0707; neighbours 1 B at 1.37 Å, 3 Pr at 2.39–2.67 Å
Volume 58.2 Å³ per formula unit, formation energy -16.99 eV per formula unit